## Crystal structures (computed, ±5 kJ/mol per atom)

### Rb2NiS2O14
Space group P2_1 (No. 4), 38 atoms in the conventional cell
Cell: a = 5.425 Å, b = 13.502 Å, c = 8.614 Å, β = 104.67 °
Rb ×2 at 0.8714 0.3617 0.6162; neighbours 11 O at 2.78–3.69 Å
Rb ×2 at 0.0978 0.6255 0.8250; neighbours 13 O at 2.82–3.68 Å
Ni ×2 at 0.4885 0.5089 0.2272; neighbours 4 O at 1.66–1.88 Å
S ×2 at 0.3914 0.5773 0.5396; neighbours 4 O at 1.45–1.55 Å
S ×2 at 0.6490 0.4162 0.9730; neighbours 4 O at 1.43–1.62 Å
O ×2 at 0.5534 0.5198 0.4441; neighbours 1 S at 1.55 Å, 1 Ni at 1.82 Å, 1 Rb at 2.90 Å
O ×2 at 0.4572 0.4873 0.0069; neighbours 1 S at 1.50 Å, 1 Ni at 1.88 Å, 1 Rb at 2.86 Å
O ×2 at 0.4559 0.8551 0.1633; neighbours 1 S at 1.43 Å, 2 Rb at 2.91–3.66 Å
O ×2 at 0.4287 0.0955 0.3054; neighbours 1 S at 1.46 Å, 3 Rb at 2.82–3.69 Å
O ×2 at 0.8715 0.7542 0.0602; neighbours 1 O at 1.21 Å, 2 Rb at 3.14 Å
O ×2 at 0.2185 0.3146 0.2909; neighbours 1 O at 1.20 Å, 1 Rb at 3.10 Å
O ×2 at 0.1835 0.5136 0.5560; neighbours 1 S at 1.45 Å, 2 Rb at 2.79–2.90 Å
O ×2 at 0.8899 0.4615 0.9807; neighbours 1 S at 1.43 Å, 2 Rb at 2.96–3.39 Å
O ×2 at 0.7289 0.8069 0.5654; neighbours 1 O at 1.20 Å, 3 Rb at 3.07–3.57 Å
O ×2 at 0.2700 0.1851 0.9407; neighbours 1 O at 1.21 Å, 2 Rb at 3.28–3.60 Å
O ×2 at 0.2906 0.6046 0.1847; neighbours 1 Ni at 1.66 Å, 1 Rb at 3.02 Å
O ×2 at 0.7014 0.4020 0.2664; neighbours 1 O at 1.46 Å, 1 Ni at 1.83 Å, 1 Rb at 2.97 Å
O ×2 at 0.3002 0.6686 0.4543; neighbours 1 S at 1.46 Å, 2 Rb at 2.78–3.68 Å
O ×2 at 0.6780 0.3417 0.1231; neighbours 1 O at 1.46 Å, 1 S at 1.62 Å, 1 Rb at 3.15 Å
Volume 305.2 Å³ per formula unit, formation energy -1966 kJ/mol

### Sc11Ru4
Space group Fm-3m (No. 225), 120 atoms in the conventional cell
Cell: a = 13.321 Å
Sc ×24 at 0.5000 0.0000 0.8024; neighbours 5 Ru at 2.63–3.40 Å, 12 Sc at 3.01–3.72 Å
Sc ×32 at 0.3836 0.8836 0.6164; neighbours 4 Ru at 2.69–2.96 Å, 9 Sc at 3.10–3.31 Å
Sc ×32 at 0.6574 0.1574 0.8426; neighbours 4 Ru at 2.73–3.63 Å, 12 Sc at 3.01–4.19 Å
Ru ×4 at 0.5000 0.0000 0.0000; neighbours 14 Sc at 2.63–3.63 Å
Ru ×4 at 0.5000 0.0000 0.5000; neighbours 8 Sc at 2.69 Å
Ru ×24 at 0.7500 0.2500 0.0000; neighbours 12 Sc at 2.73–3.40 Å
Volume 295.5 Å³ per formula unit, formation energy -512 kJ/mol

### RbB3O5
Space group P2_12_12_1 (No. 19), 36 atoms in the conventional cell
Cell: a = 5.305 Å, b = 8.147 Å, c = 10.117 Å
Rb ×4 at 0.9936 0.2063 0.3699; neighbours 11 O at 2.81–3.72 Å
B ×4 at 0.5421 0.0587 0.1852; neighbours 3 O at 1.35–1.39 Å
B ×4 at 0.2003 0.1126 0.0363; neighbours 3 O at 1.35–1.40 Å
B ×4 at 0.5992 0.8458 0.3511; neighbours 4 O at 1.46–1.48 Å
O ×4 at 0.6903 0.2296 0.9219; neighbours 2 B at 1.36–1.46 Å, 2 Rb at 3.17–3.72 Å
O ×4 at 0.8602 0.5005 0.9015; neighbours 2 B at 1.39 Å, 2 Rb at 2.96–3.05 Å
O ×4 at 0.0526 0.0493 0.9397; neighbours 2 B at 1.35–1.48 Å, 3 Rb at 3.26–3.64 Å
O ×4 at 0.2020 0.5480 0.7526; neighbours 2 B at 1.37–1.47 Å, 2 Rb at 2.83–2.87 Å
O ×4 at 0.5616 0.2206 0.2101; neighbours 2 B at 1.35–1.47 Å, 2 Rb at 2.81–3.42 Å
Volume 109.3 Å³ per formula unit, formation energy -2352 kJ/mol

### Mg6YHfO8
Space group P4/mmm (No. 123), 16 atoms in the conventional cell
Cell: a = 4.420 Å, c = 8.926 Å
Y ×1 at 0.0000 0.0000 0.0000; neighbours 6 O at 2.21 Å
Hf ×1 at 0.0000 0.0000 0.5000; neighbours 6 O at 2.21–2.25 Å
Mg ×1 at 0.5000 0.5000 0.0000; neighbours 6 O at 2.20 Å
Mg ×1 at 0.5000 0.5000 0.5000; neighbours 6 O at 2.21–2.26 Å
Mg ×4 at 0.5000 0.0000 0.7414; neighbours 6 O at 2.15–2.31 Å
O ×2 at 0.0000 0.0000 0.7515; neighbours 4 Mg at 2.21 Å, 1 Y at 2.22 Å, 1 Hf at 2.25 Å
O ×2 at 0.5000 0.5000 0.7533; neighbours 6 Mg at 2.20–2.26 Å
O ×2 at 0.5000 0.0000 0.0000; neighbours 4 Mg at 2.21–2.31 Å, 2 Y at 2.21 Å
O ×2 at 0.5000 0.0000 0.5000; neighbours 4 Mg at 2.15–2.21 Å, 2 Hf at 2.21 Å
Volume 174.4 Å³ per formula unit, formation energy -4124 kJ/mol

### ThWO3
Space group Pm-3m (No. 221), 5 atoms in the conventional cell
Cell: a = 3.978 Å
Th ×1 at 0.5000 0.5000 0.5000; neighbours 12 O at 2.81 Å
W ×1 at 0.0000 0.0000 0.0000; neighbours 6 O at 1.99 Å
O ×3 at 0.0000 0.0000 0.5000; neighbours 2 W at 1.99 Å, 4 Th at 2.81 Å
Volume 62.9 Å³ per formula unit, formation energy -995 kJ/mol

### Sr4CoN4
Space group P-1 (No. 2), 18 atoms in the conventional cell
Cell: a = 6.299 Å, b = 6.432 Å, c = 8.685 Å, α = 73.05 °, β = 81.64 °, γ = 67.11 °
Sr ×2 at 0.8462 0.5835 0.1454; neighbours 6 N at 2.56–2.88 Å
Sr ×2 at 0.6923 0.2055 0.9737; neighbours 5 N at 2.48–3.05 Å
Sr ×2 at 0.7353 0.4891 0.5750; neighbours 5 N at 2.43–2.80 Å
Sr ×2 at 0.2447 0.9395 0.6215; neighbours 6 N at 2.50–3.19 Å
Co ×2 at 0.7568 0.8687 0.7470; neighbours 4 N at 1.84–1.91 Å
N ×2 at 0.9743 0.7222 0.5974; neighbours 1 Co at 1.91 Å, 5 Sr at 2.43–2.65 Å
N ×2 at 0.9742 0.8555 0.8750; neighbours 1 Co at 1.85 Å, 5 Sr at 2.48–2.72 Å
N ×2 at 0.6704 0.6177 0.8474; neighbours 1 Co at 1.84 Å, 6 Sr at 2.51–3.19 Å
N ×2 at 0.4842 0.8336 0.3213; neighbours 1 Co at 1.91 Å, 6 Sr at 2.77–3.05 Å
Volume 154.9 Å³ per formula unit, formation energy -354 kJ/mol

### Cu3Mo2O9
Space group Pnma (No. 62), 56 atoms in the conventional cell
Cell: a = 7.604 Å, b = 6.860 Å, c = 14.577 Å
Cu ×4 at 0.7081 0.7500 0.9393; neighbours 5 O at 1.93–2.35 Å
Cu ×4 at 0.8357 0.7500 0.1450; neighbours 5 O at 1.91–2.18 Å
Cu ×4 at 0.5000 0.5000 0.5000; neighbours 6 O at 1.86–2.35 Å
Mo ×4 at 0.2692 0.7500 0.8291; neighbours 4 O at 1.72–1.79 Å
Mo ×4 at 0.8386 0.7500 0.3893; neighbours 4 O at 1.72–1.79 Å
O ×8 at 0.7524 0.4638 0.9416; neighbours 1 Mo at 1.79 Å, 2 Cu at 1.99–2.08 Å
O ×4 at 0.2167 0.2500 0.7270; neighbours 1 Mo at 1.75 Å, 1 Cu at 1.91 Å
O ×4 at 0.8100 0.7500 0.7869; neighbours 1 Mo at 1.72 Å, 1 Cu at 2.35 Å
O ×4 at 0.5876 0.2500 0.5191; neighbours 4 Cu at 1.86–1.94 Å
O ×8 at 0.8544 0.4630 0.1408; neighbours 1 Mo at 1.79 Å, 2 Cu at 1.97–2.35 Å
O ×4 at 0.0268 0.2500 0.3889; neighbours 1 Mo at 1.78 Å, 1 Cu at 1.93 Å
O ×4 at 0.0636 0.7500 0.4021; neighbours 1 Mo at 1.72 Å, 1 Cu at 2.18 Å
Volume 190.1 Å³ per formula unit, formation energy -1988 kJ/mol

### Ag6GeS4Cl2
Space group Pnma (No. 62), 52 atoms in the conventional cell
Cell: a = 6.403 Å, b = 7.562 Å, c = 22.523 Å
Ag ×4 at 0.9187 0.2500 0.6486; neighbours 2 Cl at 2.51–2.85 Å, 2 S at 2.53 Å
Ag ×8 at 0.6156 0.0386 0.2811; neighbours 3 S at 2.52–2.86 Å, 2 Cl at 2.60–3.18 Å
Ag ×4 at 0.5000 0.0000 0.0000; neighbours 4 S at 2.53–3.02 Å, 2 Cl at 3.00 Å
Ag ×8 at 0.5197 0.0553 0.4305; neighbours 2 S at 2.44–2.53 Å, 2 Cl at 2.67–3.10 Å
Ge ×4 at 0.5272 0.2500 0.1293; neighbours 4 S at 2.19–2.25 Å
S ×8 at 0.8389 0.0055 0.3741; neighbours 1 Ge at 2.21 Å, 4 Ag at 2.44–3.02 Å
S ×4 at 0.7485 0.2500 0.2034; neighbours 1 Ge at 2.19 Å, 4 Ag at 2.52–2.86 Å
S ×4 at 0.7106 0.2500 0.0441; neighbours 1 Ge at 2.25 Å, 4 Ag at 2.53 Å
Cl ×4 at 0.6702 0.2500 0.5439; neighbours 7 Ag at 2.67–3.10 Å
Cl ×4 at 0.6059 0.2500 0.7155; neighbours 5 Ag at 2.51–3.18 Å
Volume 272.7 Å³ per formula unit, formation energy -482 kJ/mol